Relaxed crystal structures (computed, ±0.05 eV/atom)

SnH7C2SeClO3
Space group P-1 (No. 2), 30 atoms in the conventional cell
Cell: a = 6.943 Å, b = 7.393 Å, c = 7.484 Å, α = 71.52 °, β = 75.76 °, γ = 86.35 °
Sn ×2 at 0.2283 0.8455 0.0702
H ×2 at 0.7218 0.6111 0.4970
H ×2 at 0.2082 0.0657 0.2941
H ×2 at 0.0214 0.8815 0.4043
H ×2 at 0.2748 0.8291 0.4141
H ×2 at 0.4403 0.7271 0.7843
H ×2 at 0.1920 0.7799 0.7540
H ×2 at 0.3702 0.9681 0.6863
C ×2 at 0.1763 0.9147 0.3285
C ×2 at 0.3199 0.8284 0.7873
Se ×2 at 0.7264 0.6732 0.1727
Cl ×2 at 0.1713 0.4890 0.2346
O ×2 at 0.9096 0.8406 0.0726
O ×2 at 0.6455 0.6924 0.4084
O ×2 at 0.5546 0.8094 0.0798
Volume 176.5 Å³ per formula unit, formation energy -0.570 eV/atom

Ti2H2CSe4Cl16O5
Space group P2/c (No. 13), 60 atoms in the conventional cell
Cell: a = 12.418 Å, b = 8.384 Å, c = 17.677 Å, β = 131.71 °
Ti ×4 at 0.6175 0.9827 0.2270
H ×4 at 0.0773 0.8682 0.2551
C ×2 at 0.0000 0.7966 0.2500
Se ×4 at 0.7642 0.2692 0.3962
Se ×4 at 0.6671 0.1625 0.0856
Cl ×4 at 0.4197 0.1074 0.0668
Cl ×4 at 0.5879 0.7463 0.1538
Cl ×4 at 0.8326 0.9256 0.3838
Cl ×4 at 0.6706 0.4891 0.3912
Cl ×4 at 0.9223 0.3752 0.3956
Cl ×4 at 0.6675 0.4080 0.1210
Cl ×4 at 0.8569 0.1742 0.1039
Cl ×4 at 0.9044 0.6760 0.1400
O ×2 at 0.5000 0.9390 0.2500
O ×4 at 0.6403 0.2141 0.2770
O ×4 at 0.7385 0.0673 0.1919
Volume 686.9 Å³ per formula unit, formation energy -0.982 eV/atom

Ti2H2CSe4Cl16O5
Space group P-1 (No. 2), 60 atoms in the conventional cell
Cell: a = 9.894 Å, b = 11.905 Å, c = 13.648 Å, α = 81.95 °, β = 83.74 °, γ = 67.17 °
Ti ×2 at 0.8704 0.1392 0.6797
Ti ×2 at 0.6637 0.1707 0.9102
H ×2 at 0.9583 0.2337 0.1143
H ×2 at 0.6850 0.1578 0.4670
C ×2 at 0.4124 0.9965 0.7058
Se ×2 at 0.3232 0.6731 0.6358
Se ×2 at 0.1243 0.5776 0.9755
Se ×2 at 0.3944 0.6437 0.7994
Se ×2 at 0.0634 0.7367 0.6527
Cl ×2 at 0.0730 0.5768 0.5888
Cl ×2 at 0.6220 0.5478 0.7512
Cl ×2 at 0.4437 0.6479 0.0360
Cl ×2 at 0.9566 0.7851 0.3512
Cl ×2 at 0.7718 0.6293 0.2079
Cl ×2 at 0.5843 0.6425 0.2867
Cl ×2 at 0.9340 0.3533 0.8807
Cl ×2 at 0.7031 0.3127 0.5933
Cl ×2 at 0.1930 0.9740 0.4158
Cl ×2 at 0.1903 0.9587 0.9815
Cl ×2 at 0.6999 0.6676 0.5104
Cl ×2 at 0.7466 0.7028 0.8483
Cl ×2 at 0.4945 0.1030 0.8916
Cl ×2 at 0.0386 0.9521 0.7494
Cl ×2 at 0.7053 0.8032 0.5777
Cl ×2 at 0.7871 0.8227 0.9171
O ×2 at 0.4201 0.0655 0.6384
O ×2 at 0.4062 0.9277 0.7735
O ×2 at 0.8609 0.2897 0.0958
O ×2 at 0.6534 0.1879 0.3990
O ×2 at 0.2328 0.8251 0.2037
Volume 732.2 Å³ per formula unit, formation energy -0.925 eV/atom

Ti2H2CSe4Cl16O5
Space group Pc (No. 7), 60 atoms in the conventional cell
Cell: a = 12.209 Å, b = 9.932 Å, c = 14.262 Å, β = 119.28 °
Ti ×2 at 0.3345 0.5520 0.5121
Ti ×2 at 0.6895 0.5723 0.9970
H ×2 at 0.9316 0.7051 0.9132
H ×2 at 0.0088 0.7052 0.5378
C ×2 at 0.0985 0.4931 0.2765
Se ×2 at 0.9393 0.1113 0.3277
Se ×2 at 0.0130 0.1109 0.1277
Se ×2 at 0.8247 0.1258 0.1306
Se ×2 at 0.1276 0.1305 0.3241
Cl ×2 at 0.4018 0.9497 0.3010
Cl ×2 at 0.5399 0.9214 0.1198
Cl ×2 at 0.2948 0.2289 0.9648
Cl ×2 at 0.6484 0.2200 0.4413
Cl ×2 at 0.9528 0.2037 0.7900
Cl ×2 at 0.0154 0.2070 0.6819
Cl ×2 at 0.1066 0.8509 0.0291
Cl ×2 at 0.8419 0.8518 0.4244
Cl ×2 at 0.7231 0.4496 0.6593
Cl ×2 at 0.4743 0.3503 0.9319
Cl ×2 at 0.6063 0.0944 0.1982
Cl ×2 at 0.3265 0.1222 0.2263
Cl ×2 at 0.4667 0.4204 0.1813
Cl ×2 at 0.4034 0.3539 0.4861
Cl ×2 at 0.8525 0.4894 0.4821
Cl ×2 at 0.1642 0.5049 0.0166
O ×2 at 0.9945 0.4638 0.2387
O ×2 at 0.2045 0.5236 0.3157
O ×2 at 0.8892 0.7249 0.8363
O ×2 at 0.0596 0.7242 0.6146
O ×2 at 0.5661 0.4568 0.9139
Volume 754.1 Å³ per formula unit, formation energy -0.847 eV/atom

TiH42Si7C14Cl2O2
Space group P2_1 (No. 4), 136 atoms in the conventional cell
Cell: a = 9.221 Å, b = 17.271 Å, c = 9.801 Å, β = 102.52 °
Ti: neighbours 2 O at 1.74 Å, 2 Cl at 2.24 Å
Si: neighbours 0 to 1 O at 1.71 Å, 1 to 3 Si at 2.35–2.38 Å, 0 to 3 C at 1.87–1.89 Å
H: neighbours 1 C at 1.09 Å
C: neighbours 3 H at 1.09 Å, 1 Si at 1.87–1.89 Å
Cl: neighbours 1 Ti at 2.24 Å
O: neighbours 1 Si at 1.71 Å, 1 Ti at 1.74 Å
Volume 761.9 Å³ per formula unit, formation energy -0.371 eV/atom

Sn2H12C4Cl2O
Space group P2_1/c (No. 14), 84 atoms in the conventional cell
Cell: a = 7.002 Å, b = 18.137 Å, c = 8.647 Å, β = 109.79 °
Sn ×4 at 0.0221 0.5368 0.3315
Sn ×4 at 0.0895 0.6652 0.6635
H ×4 at 0.6428 0.5122 0.1324
H ×4 at 0.7504 0.5870 0.0544
H ×4 at 0.6591 0.6021 0.2207
H ×4 at 0.3348 0.4516 0.3344
H ×4 at 0.4194 0.5446 0.3872
H ×4 at 0.2896 0.5202 0.1784
H ×4 at 0.7514 0.7333 0.6599
H ×4 at 0.7034 0.6819 0.4740
H ×4 at 0.8322 0.7686 0.4992
H ×4 at 0.4486 0.6939 0.8887
H ×4 at 0.4278 0.7406 0.7016
H ×4 at 0.4826 0.6442 0.7210
C ×4 at 0.7319 0.5626 0.1636
C ×4 at 0.3026 0.5096 0.3054
C ×4 at 0.8081 0.7191 0.5613
C ×4 at 0.4021 0.6891 0.7558
Cl ×4 at 0.1318 0.6781 0.3552
Cl ×4 at 0.0567 0.6127 0.9144
O ×4 at 0.0477 0.5618 0.5683
Volume 258.3 Å³ per formula unit, formation energy -0.409 eV/atom